## Crystal structure (computed, ±0.05 eV/atom)

### Ta5B6
Space group Cmmm (No. 65), 22 atoms in the conventional cell
Cell: a = 3.132 Å, b = 22.639 Å, c = 3.282 Å
Ta ×4 at 0.5000 0.1943 0.0000; neighbours 7 B at 2.39–2.53 Å, 10 Ta at 2.90–3.28 Å
Ta ×4 at 0.5000 0.3856 0.5000; neighbours 7 B at 2.36–2.55 Å, 10 Ta at 2.90–3.28 Å
Ta ×2 at 0.5000 0.0000 0.5000; neighbours 12 B at 2.44–2.49 Å, 8 Ta at 3.03–3.28 Å
B ×4 at 0.5000 0.4604 0.0000; neighbours 3 B at 1.79–1.84 Å, 6 Ta at 2.36–2.44 Å
B ×4 at 0.5000 0.2730 0.5000; neighbours 2 B at 1.88 Å, 7 Ta at 2.39–2.55 Å
B ×4 at 0.5000 0.0826 0.0000; neighbours 2 B at 1.84 Å, 7 Ta at 2.38–2.53 Å
Volume 116.4 Å³ per formula unit, formation energy −0.854 eV/atom

## Crystal structures (±1.2 kcal/mol per atom)

TaB
Space group Cmcm (No. 63), 8 atoms in the conventional cell
Cell: a = 3.275 Å, b = 8.662 Å, c = 3.148 Å
Ta ×4 at 0.5000 0.1457 0.2500; neighbours 7 B at 2.39–2.55 Å, 10 Ta at 2.90–3.28 Å
B ×4 at 0.5000 0.4396 0.2500; neighbours 2 B at 1.89 Å, 7 Ta at 2.39–2.55 Å
Volume 22.3 Å³ per formula unit, formation energy −41 kcal/mol

Ta3B2
Space group P4/mbm (No. 127), 10 atoms in the conventional cell
Cell: a = 6.172 Å, c = 3.281 Å
Ta ×2 at 0.5000 0.5000 0.0000; neighbours 4 B at 2.50 Å, 10 Ta at 2.80–3.28 Å
Ta ×4 at 0.1766 0.6766 0.5000; neighbours 6 B at 2.44–2.49 Å, 11 Ta at 2.80–3.28 Å
B ×4 at 0.3907 0.8907 0.0000; neighbours 1 B at 1.91 Å, 8 Ta at 2.44–2.50 Å
Volume 62.5 Å³ per formula unit, formation energy −85 kcal/mol

TiTaB4
Space group P6/mmm (No. 191), 6 atoms in the conventional cell
Cell: a = 3.055 Å, c = 6.506 Å
Ta ×1 at 0.0000 0.0000 0.0000; neighbours 12 B at 2.43 Å, 6 Ta at 3.05 Å, 2 Ti at 3.25 Å
Ti ×1 at 0.0000 0.0000 0.5000; neighbours 12 B at 2.37 Å, 6 Ti at 3.05 Å, 2 Ta at 3.25 Å
B ×4 at 0.3333 0.6667 0.7430; neighbours 3 B at 1.76 Å, 3 Ti at 2.37 Å, 3 Ta at 2.43 Å
Volume 52.6 Å³ per formula unit, formation energy −125 kcal/mol

TaVB4
Space group P6/mmm (No. 191), 6 atoms in the conventional cell
Cell: a = 3.042 Å, c = 6.348 Å
Ta ×1 at 0.0000 0.0000 0.0000; neighbours 12 B at 2.42 Å, 6 Ta at 3.04 Å, 2 V at 3.17 Å
V ×1 at 0.0000 0.0000 0.5000; neighbours 12 B at 2.32 Å, 6 V at 3.04 Å, 2 Ta at 3.17 Å
B ×4 at 0.3333 0.6667 0.7378; neighbours 3 B at 1.76 Å, 3 V at 2.32 Å, 3 Ta at 2.42 Å
Volume 50.9 Å³ per formula unit, formation energy −99 kcal/mol

TaW3B4
Space group Pmm2 (No. 25), 8 atoms in the conventional cell
Cell: a = 3.090 Å, b = 3.200 Å, c = 8.490 Å
Ta ×1 at 0.5000 0.0000 0.1456; neighbours 7 B at 2.35–2.50 Å, 6 W at 2.86–2.93 Å, 4 Ta at 3.09–3.20 Å
B ×1 at 0.5000 0.0000 0.4400; neighbours 2 B at 1.87 Å, 6 W at 2.33–2.37 Å, 1 Ta at 2.50 Å
B ×1 at 0.5000 0.5000 0.9370; neighbours 2 B at 1.85 Å, 5 W at 2.34–2.48 Å, 2 Ta at 2.39 Å
B ×1 at 0.0000 0.5000 0.0576; neighbours 2 B at 1.85 Å, 4 Ta at 2.35 Å, 3 W at 2.36–2.55 Å
B ×1 at 0.0000 0.0000 0.5636; neighbours 2 B at 1.87 Å, 7 W at 2.33–2.45 Å
W ×1 at 0.5000 0.5000 0.6455; neighbours 7 B at 2.33–2.48 Å, 10 W at 2.84–3.20 Å
W ×1 at 0.0000 0.5000 0.3578; neighbours 7 B at 2.33–2.55 Å, 4 Ta at 2.86 Å, 6 W at 2.89–3.20 Å
W ×1 at 0.0000 0.0000 0.8528; neighbours 7 B at 2.34–2.45 Å, 8 W at 2.84–3.20 Å, 2 Ta at 2.93 Å
Volume 83.9 Å³ per formula unit, formation energy −90 kcal/mol

ZrTaB4
Space group P6/mmm (No. 191), 6 atoms in the conventional cell
Cell: a = 3.119 Å, c = 6.812 Å
Zr ×1 at 0.0000 0.0000 0.5000; neighbours 12 B at 2.52 Å, 6 Zr at 3.12 Å, 2 Ta at 3.41 Å
Ta ×1 at 0.0000 0.0000 0.0000; neighbours 12 B at 2.44 Å, 6 Ta at 3.12 Å, 2 Zr at 3.41 Å
B ×4 at 0.3333 0.6667 0.7582; neighbours 3 B at 1.80 Å, 3 Ta at 2.44 Å, 3 Zr at 2.52 Å
Volume 57.4 Å³ per formula unit, formation energy −125 kcal/mol

TbB12
Space group Fm-3m (No. 225), 52 atoms in the conventional cell
Cell: a = 7.474 Å
Tb ×4 at 0.0000 0.5000 0.5000; neighbours 24 B at 2.78 Å
B ×48 at 0.6690 0.1690 0.0000; neighbours 5 B at 1.71–1.79 Å, 2 Tb at 2.78 Å
Volume 104.4 Å³ per formula unit, formation energy −76 kcal/mol

TbB2
Space group P6/mmm (No. 191), 3 atoms in the conventional cell
Cell: a = 3.281 Å, c = 3.869 Å
Tb ×1 at 0.0000 0.0000 0.0000; neighbours 12 B at 2.71 Å, 8 Tb at 3.28–3.87 Å
B ×2 at 0.3333 0.6667 0.5000; neighbours 3 B at 1.89 Å, 6 Tb at 2.71 Å
Volume 36.1 Å³ per formula unit, formation energy −42 kcal/mol